## Relaxed crystal structures (calculated, ±0.05 eV per atom)

Y3Bi
Space group P6_3/mmc (No. 194), 8 atoms in the conventional cell
Cell: a = 6.864 Å, c = 5.561 Å
Y ×6 at 0.3374 0.1687 0.7500; neighbours 8 Y at 3.39–3.47 Å, 4 Bi at 3.40–3.43 Å
Bi ×2 at 0.6667 0.3333 0.2500; neighbours 12 Y at 3.40–3.43 Å
Volume 113.4 Å³ per formula unit, formation energy -1.53 eV per formula unit
Same arrangement of atoms: Sc3V, MgOs3, Na3Mg, HoPu3

ZnBi
Space group Pbca (No. 61), 16 atoms in the conventional cell
Cell: a = 6.402 Å, b = 7.943 Å, c = 8.329 Å
Zn ×8 at 0.9541 0.6055 0.8740; neighbours 4 Bi at 2.73–2.99 Å, 1 Zn at 2.75 Å
Bi ×8 at 0.6458 0.5879 0.1133; neighbours 4 Zn at 2.73–2.99 Å, 1 Bi at 3.00 Å
Volume 52.9 Å³ per formula unit, formation energy 0.15 eV per formula unit

ZnBi3
Space group I4/mmm (No. 139), 8 atoms in the conventional cell
Cell: a = 5.207 Å, c = 8.224 Å
Zn ×2 at 0.5000 0.5000 0.5000; neighbours 8 Bi at 3.32 Å
Bi ×4 at 0.5000 0.0000 0.7500; neighbours 4 Zn at 3.32 Å, 8 Bi at 3.32–3.68 Å
Bi ×2 at 0.0000 0.0000 0.5000; neighbours 8 Bi at 3.32 Å
Volume 111.5 Å³ per formula unit, formation energy 0.82 eV per formula unit

ZnBi
Space group P-1 (No. 2), 4 atoms in the conventional cell
Cell: a = 4.604 Å, b = 4.605 Å, c = 6.625 Å, α = 109.45 °, β = 91.52 °, γ = 118.77 °
Zn ×2 at 0.1593 0.5323 0.1881; neighbours 4 Bi at 2.71–3.05 Å, 1 Zn at 2.71 Å
Bi ×2 at 0.1535 0.0747 0.7316; neighbours 4 Zn at 2.71–3.05 Å, 1 Bi at 3.05 Å
Volume 56.5 Å³ per formula unit, formation energy 0.19 eV per formula unit


## Relaxed crystal structures (±1.2 kcal/mol per atom)

### ZnBi3
Space group Pm-3m (No. 221), 4 atoms in the conventional cell
Cell: a = 4.812 Å
Zn ×1 at 0.0000 0.0000 0.0000
Bi ×3 at 0.0000 0.5000 0.5000; neighbours 8 Bi at 3.40 Å
Volume 111.4 Å³ per formula unit, formation energy 20 kcal/mol

---

### Zr8Bi13
Space group P-4c2 (No. 116), 84 atoms in the conventional cell
Cell: a = 6.910 Å, c = 45.090 Å
Zr ×4 at 0.5000 0.5000 0.1888; neighbours 8 Bi at 2.94–3.22 Å, 4 Zr at 3.76 Å
Zr ×2 at 0.0000 0.0000 0.2500; neighbours 10 Bi at 2.90–3.98 Å, 4 Zr at 3.69 Å
Zr ×4 at 0.0000 0.5000 0.4086; neighbours 8 Bi at 2.87–3.74 Å, 4 Zr at 3.65–3.73 Å
Zr ×4 at 0.0000 0.5000 0.0329; neighbours 8 Bi at 2.89–3.31 Å, 4 Zr at 3.75 Å
Zr ×4 at 0.0000 0.5000 0.1554; neighbours 8 Bi at 2.98–3.15 Å, 4 Zr at 3.75–3.77 Å
Zr ×4 at 0.0000 0.0000 0.1228; neighbours 8 Bi at 2.88–3.39 Å, 4 Zr at 3.73–3.75 Å
Zr ×4 at 0.0000 0.5000 0.2785; neighbours 8 Bi at 2.87–3.48 Å, 4 Zr at 3.69–3.76 Å
Zr ×4 at 0.5000 0.5000 0.0654; neighbours 8 Bi at 2.86–3.59 Å, 4 Zr at 3.65–3.75 Å
Zr ×2 at 0.0000 0.0000 0.0000; neighbours 8 Bi at 3.00–3.12 Å, 4 Zr at 3.76 Å
Bi ×8 at 0.6533 0.2841 0.1340; neighbours 5 Zr at 2.94–3.59 Å, 4 Bi at 3.35–3.66 Å
Bi ×8 at 0.3463 0.2279 0.0201; neighbours 5 Zr at 2.97–3.74 Å, 5 Bi at 3.37–3.70 Å
Bi ×4 at 0.3297 0.3297 0.2500; neighbours 5 Zr at 2.87–3.22 Å, 5 Bi at 3.31–3.70 Å
Bi ×8 at 0.1777 0.3343 0.0962; neighbours 5 Zr at 2.86–3.31 Å, 4 Bi at 3.28–3.70 Å
Bi ×8 at 0.1866 0.1619 0.5578; neighbours 5 Zr at 2.87–3.39 Å, 4 Bi at 3.28–3.68 Å
Bi ×8 at 0.1568 0.7001 0.2119; neighbours 5 Zr at 2.90–3.48 Å, 4 Bi at 3.31–3.64 Å
Bi ×8 at 0.2415 0.1557 0.1736; neighbours 5 Zr at 3.00–3.98 Å, 5 Bi at 3.40–3.70 Å
Volume 538.2 Å³ per formula unit, formation energy -205 kcal/mol